## Crystal structures (computed, ±1.2 kcal/mol per atom)

### Na5Cu3HAs4O16
Space group P1 (No. 1), 29 atoms in the conventional cell
Cell: a = 5.257 Å, b = 8.516 Å, c = 9.238 Å, α = 63.66 °, β = 89.88 °, γ = 74.94 °
Na ×1 at 0.3423 0.3589 0.6340; neighbours 6 O at 2.30–2.93 Å
Na ×1 at 0.6597 0.6442 0.3616; neighbours 6 O at 2.32–2.93 Å
Na ×1 at 0.7017 0.5490 0.7340; neighbours 7 O at 2.30–3.00 Å
Na ×1 at 0.2989 0.4506 0.2657; neighbours 7 O at 2.30–3.02 Å
Na ×1 at 0.0108 0.9838 0.0085; neighbours 6 O at 2.30–2.83 Å
Cu ×1 at 0.8288 0.2526 0.2070; neighbours 5 O at 1.94–2.19 Å
Cu ×1 at 0.1729 0.7466 0.7946; neighbours 5 O at 1.94–2.17 Å
Cu ×1 at 0.5017 0.9985 0.5024; neighbours 4 O at 1.94–1.99 Å
As ×1 at 0.2528 0.3137 0.9769; neighbours 4 O at 1.65–1.73 Å
As ×1 at 0.7421 0.6897 0.0247; neighbours 4 O at 1.66–1.71 Å
As ×1 at 0.9343 0.1770 0.5769; neighbours 4 O at 1.66–1.72 Å
As ×1 at 0.0676 0.8225 0.4249; neighbours 4 O at 1.66–1.72 Å
H ×1 at 0.4804 0.0258 0.9862; neighbours 1 O at 1.05 Å
O ×1 at 0.9269 0.3358 0.9875; neighbours 1 As at 1.68 Å, 1 Cu at 1.95 Å, 2 Na at 2.30–2.83 Å
O ×1 at 0.0724 0.6587 0.0122; neighbours 1 As at 1.70 Å, 1 Cu at 1.94 Å, 2 Na at 2.30–2.69 Å
O ×1 at 0.7759 0.7990 0.4982; neighbours 1 As at 1.70 Å, 1 Cu at 1.94 Å, 2 Na at 2.37–2.40 Å
O ×1 at 0.2267 0.1995 0.5038; neighbours 1 As at 1.70 Å, 1 Cu at 1.94 Å, 2 Na at 2.35–2.41 Å
O ×1 at 0.2812 0.4990 0.8093; neighbours 1 As at 1.69 Å, 1 Cu at 1.98 Å, 3 Na at 2.38–3.00 Å
O ×1 at 0.7172 0.4981 0.1900; neighbours 1 As at 1.71 Å, 1 Cu at 1.95 Å, 3 Na at 2.39–3.02 Å
O ×1 at 0.5769 0.7433 0.8486; neighbours 1 As at 1.66 Å, 1 Cu at 2.17 Å, 1 Na at 2.30 Å
O ×1 at 0.4245 0.2517 0.1522; neighbours 1 As at 1.65 Å, 1 Cu at 2.19 Å, 1 Na at 2.32 Å
O ×1 at 0.9733 0.9919 0.7560; neighbours 1 As at 1.67 Å, 1 Cu at 1.95 Å, 1 Na at 2.31 Å
O ×1 at 0.0289 0.0082 0.2463; neighbours 1 As at 1.67 Å, 1 Cu at 1.94 Å, 1 Na at 2.30 Å
O ×1 at 0.7861 0.3642 0.5952; neighbours 1 As at 1.66 Å, 4 Na at 2.32–2.93 Å
O ×1 at 0.2159 0.6370 0.4041; neighbours 1 As at 1.66 Å, 4 Na at 2.30–2.93 Å
O ×1 at 0.7403 0.1593 0.4384; neighbours 1 As at 1.72 Å, 2 Cu at 1.99–2.02 Å, 1 Na at 2.76 Å
O ×1 at 0.2619 0.8386 0.5642; neighbours 1 As at 1.72 Å, 2 Cu at 1.99–2.02 Å, 1 Na at 2.74 Å
O ×1 at 0.3509 0.1532 0.9060; neighbours 1 H at 1.05 Å, 1 As at 1.73 Å, 2 Na at 2.33–2.51 Å
O ×1 at 0.6470 0.8493 0.0905; neighbours 1 As at 1.69 Å, 2 Na at 2.32–2.43 Å
Volume 354.8 Å³ per formula unit, formation energy -1085 kcal/mol

### CuHAsO4
Space group P-1 (No. 2), 56 atoms in the conventional cell
Cell: a = 6.304 Å, b = 7.192 Å, c = 14.802 Å, α = 91.12 °, β = 91.71 °, γ = 96.57 °
Cu ×2 at 0.6094 0.4051 0.0763; neighbours 5 O at 1.92–2.40 Å
Cu ×2 at 0.1333 0.3473 0.4690; neighbours 5 O at 1.91–2.20 Å
Cu ×2 at 0.1341 0.8568 0.0341; neighbours 5 O at 1.91–2.33 Å
Cu ×2 at 0.5728 0.8864 0.4108; neighbours 4 O at 1.89–2.01 Å
As ×2 at 0.3858 0.6737 0.5935; neighbours 4 O at 1.66–1.70 Å
As ×2 at 0.8754 0.5361 0.8740; neighbours 4 O at 1.66–1.71 Å
As ×2 at 0.0677 0.9545 0.3621; neighbours 4 O at 1.66–1.71 Å
As ×2 at 0.6214 0.8338 0.0923; neighbours 4 O at 1.66–1.72 Å
H ×2 at 0.4293 0.4616 0.2941; neighbours 1 O at 0.98 Å
H ×2 at 0.6244 0.0223 0.2185; neighbours 1 O at 0.97 Å
H ×2 at 0.0335 0.8108 0.2199; neighbours 1 O at 0.99 Å
H ×2 at 0.1254 0.3004 0.2646; neighbours 1 O at 0.99 Å
O ×2 at 0.8708 0.8721 0.4297; neighbours 1 As at 1.68 Å, 2 Cu at 1.91–2.20 Å
O ×2 at 0.6456 0.6370 0.1457; neighbours 1 As at 1.66 Å, 1 Cu at 1.93 Å
O ×2 at 0.4363 0.3013 0.4900; neighbours 1 As at 1.69 Å, 2 Cu at 1.99–2.01 Å
O ×2 at 0.2747 0.8405 0.3887; neighbours 1 As at 1.66 Å, 1 Cu at 1.89 Å
O ×2 at 0.3749 0.8750 0.6496; neighbours 1 As at 1.66 Å, 1 Cu at 1.95 Å
O ×2 at 0.7978 0.5933 0.7671; neighbours 1 H at 0.99 Å, 1 As at 1.71 Å
O ×2 at 0.8500 0.9325 0.0476; neighbours 1 As at 1.69 Å, 2 Cu at 1.95 Å
O ×2 at 0.1518 0.5727 0.5479; neighbours 1 As at 1.68 Å, 2 Cu at 1.96 Å
O ×2 at 0.1182 0.6942 0.1347; neighbours 1 As at 1.66 Å, 1 Cu at 1.91 Å
O ×2 at 0.4470 0.5027 0.6645; neighbours 1 H at 0.98 Å, 1 As at 1.70 Å
O ×2 at 0.8952 0.3389 0.0937; neighbours 1 As at 1.66 Å, 2 Cu at 1.93–2.33 Å
O ×2 at 0.4252 0.8123 0.0107; neighbours 1 As at 1.69 Å, 2 Cu at 1.94–1.99 Å
O ×2 at 0.3087 0.4098 0.0543; neighbours 1 As at 1.67 Å, 2 Cu at 1.92–2.40 Å
O ×2 at 0.9739 0.9129 0.2531; neighbours 1 H at 0.99 Å, 1 As at 1.71 Å
O ×2 at 0.5336 0.9970 0.1643; neighbours 1 H at 0.97 Å, 1 As at 1.72 Å
O ×2 at 0.8874 0.8116 0.6363; neighbours 1 As at 1.67 Å, 1 Cu at 1.91 Å
Volume 83.3 Å³ per formula unit, formation energy -197 kcal/mol

### Cu5H4As2O12
Space group P2_1/c (No. 14), 46 atoms in the conventional cell
Cell: a = 4.580 Å, b = 5.746 Å, c = 17.348 Å, β = 92.10 °
Cu ×4 at 0.4973 0.6871 0.2529; neighbours 5 O at 1.94–2.30 Å
Cu ×4 at 0.5433 0.5208 0.0849; neighbours 5 O at 1.91–2.39 Å
Cu ×2 at 0.5000 0.0000 0.0000; neighbours 4 O at 1.91–2.01 Å
As ×4 at 0.0203 0.9169 0.1318; neighbours 4 O at 1.65–1.70 Å
H ×4 at 0.1196 0.3016 0.0184; neighbours 1 O at 0.97 Å
H ×4 at 0.1319 0.4354 0.1751; neighbours 1 O at 0.97 Å
O ×4 at 0.2524 0.9358 0.2105; neighbours 1 As at 1.70 Å, 2 Cu at 1.94 Å
O ×4 at 0.8101 0.6858 0.1521; neighbours 1 As at 1.69 Å, 2 Cu at 1.91–2.30 Å
O ×4 at 0.3285 0.3192 0.0120; neighbours 1 H at 0.97 Å, 3 Cu at 1.95–2.02 Å
O ×4 at 0.1720 0.6586 0.3807; neighbours 1 As at 1.65 Å
O ×4 at 0.3438 0.4392 0.1827; neighbours 1 H at 0.97 Å, 3 Cu at 1.95–2.01 Å
O ×4 at 0.2150 0.8343 0.0557; neighbours 1 As at 1.69 Å, 2 Cu at 1.91–2.39 Å
Volume 228.1 Å³ per formula unit, formation energy -604 kcal/mol